Relaxed crystal structures (calculated, machine-learned potential, ±0.07 eV per atom)

UZrNb
Space group Fmm2 (No. 42), 12 atoms in the conventional cell
Cell: a = 3.229 Å, b = 5.100 Å, c = 14.900 Å
Zr ×4 at 0.5000 0.0000 0.8378; neighbours 4 Nb at 2.94–3.54 Å, 6 Zr at 3.02–3.23 Å, 4 U at 3.11–3.69 Å
U ×4 at 0.0000 0.0000 0.6591; neighbours 4 Nb at 2.83–3.45 Å, 6 U at 3.02–3.23 Å, 4 Zr at 3.11–3.69 Å
Nb ×4 at 0.5000 0.0000 0.5031; neighbours 4 U at 2.83–3.45 Å, 4 Zr at 2.94–3.54 Å, 6 Nb at 3.02–3.23 Å
Volume 61.3 Å³ per formula unit, formation energy 0.39 eV per formula unit

---

NbV
Space group Cmmm (No. 65), 4 atoms in the conventional cell
Cell: a = 3.197 Å, b = 4.564 Å, c = 4.357 Å
Nb ×2 at 0.5000 0.5000 0.5000; neighbours 8 V at 2.70–3.16 Å, 6 Nb at 2.79–3.20 Å
V ×2 at 0.5000 0.0000 0.0000; neighbours 8 Nb at 2.70–3.16 Å, 6 V at 2.79–3.20 Å
Volume 31.8 Å³ per formula unit, formation energy 0.11 eV per formula unit

Relaxed crystal structures (±0.05 eV/atom)

Nb2VW
Space group F-43m (No. 216), 16 atoms in the conventional cell
Cell: a = 6.373 Å
Nb ×4 at 0.7500 0.7500 0.7500
Nb ×4 at 0.0000 0.0000 0.0000
V ×4 at 0.0000 0.0000 0.5000
W ×4 at 0.7500 0.2500 0.7500
Volume 64.7 Å³ per formula unit, formation energy 0.018 eV/atom

Yb3Nb
Space group P6_3/mmc (No. 194), 8 atoms in the conventional cell
Cell: a = 6.775 Å, c = 5.306 Å
Yb ×6 at 0.1743 0.3486 0.2500
Nb ×2 at 0.3333 0.6667 0.7500
Volume 105.5 Å³ per formula unit, formation energy 0.487 eV/atom